## Crystal structure (calculated, ±3 kJ/mol per atom)

Na5FeO4
Space group Pbca (No. 61), 80 atoms in the conventional cell
Cell: a = 5.928 Å, b = 17.922 Å, c = 10.300 Å
Na ×8 at 0.6080 0.7486 0.4183; neighbours 4 O at 2.35–2.41 Å
Na ×8 at 0.9289 0.8605 0.2994; neighbours 6 O at 2.32–2.89 Å
Na ×8 at 0.3924 0.3290 0.8279; neighbours 4 O at 2.27–2.47 Å
Na ×8 at 0.4097 0.4985 0.1633; neighbours 4 O at 2.33–2.50 Å
Na ×8 at 0.4202 0.9347 0.9393; neighbours 4 O at 2.22–2.61 Å
Fe ×8 at 0.3289 0.8764 0.4598; neighbours 4 O at 1.87–1.90 Å
O ×8 at 0.3562 0.3791 0.0500; neighbours 1 Fe at 1.87 Å, 6 Na at 2.23–2.89 Å
O ×8 at 0.3024 0.4554 0.3678; neighbours 1 Fe at 1.87 Å, 6 Na at 2.22–2.78 Å
O ×8 at 0.2369 0.7878 0.3735; neighbours 1 Fe at 1.90 Å, 5 Na at 2.28–2.48 Å
O ×8 at 0.2399 0.6251 0.1367; neighbours 1 Fe at 1.90 Å, 5 Na at 2.27–2.50 Å
Volume 136.8 Å³ per formula unit, formation energy -1584 kJ/mol